Bond lengths by coordination number (computed, machine-learned potential)

bond   neighbours  average length, median (Å)  average length, middle 80% (Å)  crystals  example
Cu–Br  6           2.63                        2.59–2.68                       34        Rb2CuYBr6
Ag–Br  6           2.78                        2.68–2.85                       58        Rb2AgMoBr6
Au–Br  6           2.73                        2.59–2.79                       37        CsRb2AuBr6


Cu(I)–Br: neighbours 6; average length, median 2.64 Å; average length, middle 80% 2.63–2.68 Å; crystals 7; example Cs2CuYBr6. Ag(I)–Br: neighbours 6; average length, median 2.79 Å; average length, middle 80% 2.76–2.83 Å; crystals 16; example Cs2AgGaBr6. Au(I)–Br: neighbours 6; average length, median 2.78 Å; average length, middle 80% 2.75–2.80 Å; crystals 11; example Rb2AlAuBr6.


bond     neighbours  average length, median (Å)  average length, middle 80% (Å)  crystals  example
Cu(I)–I  6           2.84                        2.83–2.85                       6         K2CuYI6
Ag(I)–I  6           2.96                        2.94–2.98                       13        K2AgScI6
Au(I)–I  6           2.94                        2.92–2.95                       10        Rb2AlAuI6


bond	neighbours	average length, median (Å)	average length, middle 80% (Å)	crystals	example
Cu(III)–O	4	1.84	1.82–1.91	61	CuPO4
Ag(III)–O	4	1.99	1.98–2.00	22	Ag3Ba2AlO8
Au(III)–O	4	2.00	1.99–2.01	27	RbAuO2


{"bond": "Cu–Se", "neighbours": "4", "average length, median (Å)": "2.46", "average length, middle 80% (Å)": "2.40–2.56", "crystals": "446", "example": "RbCu3GeSe4"}
{"bond": "Ag–Se", "neighbours": "4", "average length, median (Å)": "2.67", "average length, middle 80% (Å)": "2.60–2.78", "crystals": "121", "example": "TlAgPSe3"}
{"bond": "Au–Se", "neighbours": "4", "average length, median (Å)": "2.48", "average length, middle 80% (Å)": "2.47–2.61", "crystals": "12", "example": "AuSeBr"}


bond,neighbours,"average length, median (Å)","average length, middle 80% (Å)",crystals,example
Cu–N,4,2.02,1.95–2.11,60,LiCuN
Ag–N,4,2.32,2.26–2.40,10,AgC4AsN4S8F6
Au–N,4,2.03,2.03–2.06,4,AuN7O9